## Crystal structure (computed, from a machine-learned potential, ±0.03 eV/atom)

AgBa2IO6
Space group Fm-3m (No. 225), 40 atoms in the conventional cell
Cell: a = 8.422 Å
Ba ×8 at 0.7500 0.7500 0.7500; neighbours 12 O at 2.99 Å
Ag ×4 at 0.0000 0.5000 0.5000; neighbours 6 O at 2.34 Å
I ×4 at 0.0000 0.0000 0.5000; neighbours 6 O at 1.88 Å
O ×24 at 0.7226 0.5000 0.5000; neighbours 1 I at 1.88 Å, 1 Ag at 2.34 Å, 4 Ba at 2.99 Å
Volume 149.4 Å³ per formula unit, formation energy −1.721 eV/atom
Same arrangement of atoms: Sr2GdReO6, Eu2HoTaO6, Ba2PuTaO6, CsK2VF6